Relaxed crystal structures (computed, ±0.03 eV/atom)

### CsErP2O7
Space group P2_1/c (No. 14), 44 atoms in the conventional cell
Cell: a = 7.847 Å, b = 10.849 Å, c = 8.729 Å, β = 104.40 °
Cs ×4 at 0.8030 0.8118 0.4460
Er ×4 at 0.7646 0.0986 0.7462
P ×4 at 0.1321 0.9034 0.8216
P ×4 at 0.5710 0.3680 0.8161
O ×4 at 0.0073 0.9982 0.7260
O ×4 at 0.8519 0.0868 0.0040
O ×4 at 0.5600 0.2324 0.7737
O ×4 at 0.9159 0.2742 0.7417
O ×4 at 0.6100 0.9259 0.7274
O ×4 at 0.3234 0.9361 0.7965
O ×4 at 0.6723 0.1054 0.4837
Volume 179.9 Å³ per formula unit, formation energy -3.044 eV/atom

### CsErP4O12
Space group P2_1/c (No. 14), 72 atoms in the conventional cell
Cell: a = 10.175 Å, b = 8.811 Å, c = 12.770 Å, β = 123.59 °
Cs ×4 at 0.2183 0.0649 0.5416
Er ×4 at 0.3164 0.7270 0.3191
P ×4 at 0.8016 0.1105 0.9729
P ×4 at 0.6710 0.6730 0.6297
P ×4 at 0.3893 0.0916 0.2428
P ×4 at 0.9709 0.9738 0.2137
O ×4 at 0.8385 0.2129 0.9002
O ×4 at 0.1593 0.3424 0.3502
O ×4 at 0.7026 0.3298 0.5155
O ×4 at 0.2810 0.2077 0.2596
O ×4 at 0.5670 0.7458 0.5056
O ×4 at 0.4777 0.8224 0.7446
O ×4 at 0.4245 0.5428 0.8239
O ×4 at 0.1289 0.9049 0.2955
O ×4 at 0.0786 0.9150 0.7267
O ×4 at 0.2680 0.0476 0.0993
O ×4 at 0.3745 0.0290 0.8388
O ×4 at 0.0389 0.9527 0.9053
Volume 238.4 Å³ per formula unit, formation energy -2.803 eV/atom